# Crystal structure (computed, ±0.7 kcal/mol per atom)

### K3Na2LiTeO6
Space group Cc (No. 9), 52 atoms in the conventional cell
Cell: a = 9.208 Å, b = 11.837 Å, c = 6.726 Å, β = 93.74 °
K ×4 at 0.6102 0.9838 0.2219; neighbours 6 O at 2.61–3.24 Å
K ×4 at 0.9400 0.9511 0.5668; neighbours 8 O at 2.59–3.41 Å
K ×4 at 0.2579 0.0404 0.7553; neighbours 6 O at 2.56–2.81 Å
Na ×4 at 0.6582 0.7294 0.1042; neighbours 6 O at 2.28–2.97 Å
Na ×4 at 0.3546 0.2147 0.4066; neighbours 5 O at 2.26–2.49 Å
Li ×4 at 0.7472 0.7804 0.7538; neighbours 4 O at 1.90–2.01 Å
Te ×4 at 0.4997 0.2574 0.0023; neighbours 6 O at 1.93–1.96 Å
O ×4 at 0.8248 0.1474 0.4919; neighbours 1 Li at 1.91 Å, 1 Te at 1.96 Å, 1 Na at 2.28 Å, 4 K at 2.59–3.32 Å
O ×4 at 0.6124 0.6199 0.4022; neighbours 1 Te at 1.93 Å, 2 Na at 2.45–2.49 Å, 4 K at 2.56–2.82 Å
O ×4 at 0.3881 0.1324 0.0989; neighbours 1 Te at 1.94 Å, 2 Na at 2.33–2.41 Å, 3 K at 2.63–2.78 Å
O ×4 at 0.5570 0.6997 0.7760; neighbours 1 Te at 1.95 Å, 1 Li at 2.01 Å, 2 Na at 2.34–2.37 Å, 3 K at 2.65–3.41 Å
O ×4 at 0.6736 0.8372 0.5034; neighbours 1 Li at 1.90 Å, 1 Te at 1.95 Å, 2 Na at 2.33–2.97 Å, 3 K at 2.61–2.81 Å
O ×4 at 0.4429 0.2125 0.7288; neighbours 1 Te at 1.95 Å, 1 Li at 1.99 Å, 2 Na at 2.26–2.31 Å, 3 K at 2.67–3.03 Å
Volume 182.9 Å³ per formula unit, formation energy -527 kcal/mol